Relaxed crystal structures (computed, machine-learned potential, ±0.007 eV per atom)

Bi
Space group C2/m (No. 12), 4 atoms in the conventional cell
Cell: a = 6.625 Å, b = 6.258 Å, c = 3.316 Å, β = 106.70 °
Bi ×4 at 0.7425 0.5000 0.1161; neighbours 6 Bi at 3.08–3.62 Å
Volume 32.9 Å³ per formula unit, formation energy 0.04 eV per formula unit

Bi
Space group Cmcm (No. 63), 4 atoms in the conventional cell
Cell: a = 4.547 Å, b = 4.577 Å, c = 6.451 Å
Bi ×4 at 0.0000 0.9994 0.2500; neighbours 6 Bi at 3.23 Å
Volume 33.6 Å³ per formula unit, formation energy 0.04 eV per formula unit

Bi
Space group P-1 (No. 2), 4 atoms in the conventional cell
Cell: a = 4.508 Å, b = 4.765 Å, c = 6.561 Å, α = 85.84 °, β = 89.66 °, γ = 89.98 °
Bi ×2 at 0.9983 0.5309 0.7657; neighbours 6 Bi at 3.07–3.52 Å
Bi ×2 at 0.4979 0.9683 0.7343; neighbours 6 Bi at 3.07–3.52 Å
Volume 35.1 Å³ per formula unit, formation energy 0.00 eV per formula unit

Bi
Space group Cmmm (No. 65), 2 atoms in the conventional cell
Cell: a = 4.545 Å, b = 4.581 Å, c = 3.224 Å
Bi ×2 at 0.5000 0.0000 0.0000; neighbours 6 Bi at 3.22 Å
Volume 33.6 Å³ per formula unit, formation energy 0.04 eV per formula unit

Bi
Space group P-1 (No. 2), 4 atoms in the conventional cell
Cell: a = 4.547 Å, b = 5.103 Å, c = 6.108 Å, α = 108.33 °, β = 97.75 °, γ = 94.42 °
Bi ×2 at 0.7584 0.8234 0.5640; neighbours 6 Bi at 3.07–3.66 Å
Bi ×2 at 0.7590 0.3267 0.0682; neighbours 6 Bi at 3.07–3.66 Å
Volume 33.1 Å³ per formula unit, formation energy 0.04 eV per formula unit

Bi
Space group C2/m (No. 12), 4 atoms in the conventional cell
Cell: a = 7.027 Å, b = 6.275 Å, c = 3.317 Å, β = 116.65 °
Bi ×4 at 0.7494 0.5000 0.6250; neighbours 6 Bi at 3.22–3.32 Å
Volume 32.7 Å³ per formula unit, formation energy 0.05 eV per formula unit